Crystal structures (computed, machine-learned potential, ±0.05 eV per atom)

PdH6N4O4
Space group P-1 (No. 2), 15 atoms in the conventional cell
Cell: a = 5.001 Å, b = 5.304 Å, c = 6.139 Å, α = 82.98 °, β = 67.17 °, γ = 80.32 °
H ×2 at 0.3363 0.5868 0.2484
H ×2 at 0.6694 0.6054 0.2370
H ×2 at 0.3809 0.7789 0.4190
Pd ×1 at 0.5000 0.0000 0.0000
N ×2 at 0.0962 0.1561 0.1989
N ×2 at 0.4711 0.7078 0.2551
O ×2 at 0.8963 0.0227 0.2912
O ×2 at 0.0470 0.3895 0.2292
Volume 147.6 Å³ per formula unit, formation energy -5.51 eV per formula unit

Zn2CrWO6
Space group R3 (No. 146), 30 atoms in the conventional cell
Cell: a = 5.119 Å, c = 13.611 Å
Zn ×3 at 0.0000 0.0000 0.2863
Zn ×3 at 0.6667 0.3333 0.1318
Cr ×3 at 0.3333 0.6667 0.1788
W ×3 at 0.6667 0.3333 0.3481
O ×9 at 0.6348 0.6198 0.2562
O ×9 at 0.0419 0.7031 0.0904
Volume 103.0 Å³ per formula unit, formation energy -19.93 eV per formula unit

NaCaMg6
Space group Amm2 (No. 38), 16 atoms in the conventional cell
Cell: a = 5.312 Å, b = 6.642 Å, c = 11.880 Å
Na ×2 at 0.0000 0.5000 0.1689
Ca ×2 at 0.0000 0.0000 0.1705
Mg ×4 at 0.0000 0.2467 0.4217
Mg ×4 at 0.5000 0.7482 0.0724
Mg ×2 at 0.5000 0.0000 0.3383
Mg ×2 at 0.5000 0.5000 0.3339
Volume 209.6 Å³ per formula unit, formation energy 0.52 eV per formula unit

* * *

Crystal structures (±0.05 eV/atom)

Na3CoBPO7
Space group P2_1/m (No. 11), 26 atoms in the conventional cell
Cell: a = 5.119 Å, b = 6.272 Å, c = 8.764 Å, β = 92.23 °
Na ×2 at 0.2689 0.2500 0.4247
Na ×4 at 0.7490 0.0089 0.2363
Co ×2 at 0.2796 0.7500 0.1651
B ×2 at 0.2245 0.7500 0.4273
P ×2 at 0.2199 0.2500 0.0763
O ×2 at 0.8064 0.2500 0.4230
O ×2 at 0.4627 0.7500 0.3557
O ×2 at 0.0269 0.7500 0.3139
O ×2 at 0.9252 0.2500 0.0318
O ×2 at 0.6187 0.7500 0.0650
O ×4 at 0.2860 0.0581 0.1814
Volume 140.6 Å³ per formula unit, formation energy -2.257 eV/atom

SrMg6Cr
Space group Pm (No. 6), 8 atoms in the conventional cell
Cell: a = 5.566 Å, b = 5.050 Å, c = 7.187 Å, β = 91.50 °
Sr ×1 at 0.1813 0.5000 0.4805
Mg ×1 at 0.6774 0.5000 0.7924
Mg ×1 at 0.1796 0.5000 0.0002
Mg ×1 at 0.8586 0.0000 0.0332
Mg ×1 at 0.3708 0.0000 0.2001
Mg ×1 at 0.3201 0.0000 0.7802
Mg ×1 at 0.7390 0.0000 0.5031
Cr ×1 at 0.6732 0.5000 0.2104
Volume 201.9 Å³ per formula unit, formation energy 0.165 eV/atom

Na14Ca6Si5Ge2S7O48
Space group P1 (No. 1), 246 atoms in the conventional cell
Cell: a = 9.232 Å, b = 15.483 Å, c = 22.429 Å, α = 89.11 °, β = 89.48 °, γ = 88.93 °
Na: neighbours 4 to 8 O at 2.14–3.03 Å
Ca: neighbours 6 to 8 O at 2.18–3.14 Å
Si: neighbours 4 O at 1.59–1.78 Å
Ge: neighbours 4 to 5 O at 1.69–1.98 Å
S: neighbours 4 O at 1.43–1.60 Å
O: neighbours 0 to 1 S at 1.43–1.60 Å, 0 to 2 Ca at 2.18–3.14 Å, 0 to 4 Na at 2.14–3.03 Å, 0 to 1 Si at 1.59–1.78 Å, 0 to 1 Ge at 1.69–1.98 Å
Volume 1068.3 Å³ per formula unit, formation energy -2.397 eV/atom